# Mixtures of solids and their lowest-energy products at 0 K (computed, from a machine-learned potential)

Rh2Se3 + BaSe: no products of lower energy found

BeO + Ho2O3: no products of lower energy found

Al2O3 + 3 Pu ⟶ PuAl2 + Pu2O3
Formation energies (eV): Al2O3 -17.46; Pu 0.00; PuAl2 -1.52; Pu2O3 -17.34.
ΔE = 1×(-1.52) + 1×(-17.34) − 1×(-17.46) − 3×(0.00) = -1.40 ± 0.16 eV

LiBr + Ho: no products of lower energy found

GaI3 + Er = Ga + ErI3
Formation energies (eV): GaI3 -2.33; Er 0.00; Ga 0.00; ErI3 -6.02.
ΔE = 1×(0.00) + 1×(-6.02) − 1×(-2.33) − 1×(0.00) = -3.69 ± 0.1 eV

RuF3 + TlF3: no products of lower energy found

Tb2Se3 + Ho2Se3: no products of lower energy found
2 SnF2 + Hf = 2 Sn + HfF4   -138 ± 3 kcal/mol
Bi2Te3 + 2 Cr = 2 Bi + Cr2Te3   -21 ± 6 kcal/mol
2 HfO2 + Nd2O3 = Nd2Hf2O7   -18 ± 4 kcal/mol
AlF3 + MnF2: no products of lower energy found
MgBr2 + SmBr3: no products of lower energy found

GaBr3 + ZnBr2: no products of lower energy found
2 BCl3 + 5 Fe ⟶ 2 FeB + 3 FeCl2   -2.62 ± 0.3 eV
2 Tl2O3 + 3 Re ⟶ 4 Tl + 3 ReO2   -5.40 ± 0.3 eV

ZrF4 + 2 LiF → Li2ZrF6
Formation energies (kcal/mol): ZrF4 -459; LiF -148; Li2ZrF6 -761.
ΔE = 1×(-761) − 1×(-459) − 2×(-148) = -6 ± 1.5 kcal/mol

Al2S3 + Bi2S3: no products of lower energy found

IrS2 + 2 Be → Ir + 2 BeS
Formation energies (kcal/mol): IrS2 -31.8; Be 0.0; Ir 0.0; BeS -61.6.
ΔE = 1×(0.0) + 2×(-61.6) − 1×(-31.8) − 2×(0.0) ≈ -91 ± 4 kcal/mol

2 Mn3N2 + 3 Zr → 2 Mn + Mn4N + 3 ZrN
Formation energies (kcal/mol): Mn3N2 -41; Zr 0; Mn 0; Mn4N -25; ZrN -87.
ΔE = 2×(0) + 1×(-25) + 3×(-87) − 2×(-41) − 3×(0) = -204 ± 30 kcal/mol

CeI3 + TaI5: no products of lower energy found

UO3 + 2 Dy → U + Dy2O3
Formation energies (kcal/mol): UO3 -297; Dy 0; U 0; Dy2O3 -447.
ΔE = 1×(0) + 1×(-447) − 1×(-297) − 2×(0) = -150 ± 3 kcal/mol

SnSe2 + 2 ThSe2 → SnSe + Th2Se5
Formation energies (kcal/mol): SnSe2 -30; ThSe2 -140; SnSe -23; Th2Se5 -287.
ΔE = 1×(-23) + 1×(-287) − 1×(-30) − 2×(-140) = 0 ± 6 kcal/mol

RuTe2 + PtTe2: no products of lower energy found

2 Tc2O7 + 3 Re → 3 ReO2 + 4 TcO2
Formation energies (kcal/mol): Tc2O7 -253.19; Re 0.00; ReO2 -106.70; TcO2 -107.16.
ΔE = 3×(-106.70) + 4×(-107.16) − 2×(-253.19) − 3×(0.00) ≈ -242 ± 10 kcal/mol

BeCl2 + BiCl3: no products of lower energy found

SiS2 + 2 Sr = Si + 2 SrS   -7.58 ± 0.17 eV
CoO + Ca = Co + CaO   -4.17 ± 0.06 eV
AgCl + HCl: no products of lower energy found